Relaxed crystal structure (computed, ±0.05 eV per atom)

### Yb2AuGe
Space group Fm-3m (No. 225), 16 atoms in the conventional cell
Cell: a = 7.109 Å
Yb ×8; neighbours 4 Ge at 3.08 Å, 4 Au at 3.08 Å, 6 Yb at 3.55 Å
Ge ×4; neighbours 8 Yb at 3.08 Å
Au ×4; neighbours 8 Yb at 3.08 Å
Volume 89.8 Å³ per formula unit, formation energy -2.79 eV per formula unit
Same arrangement of atoms: La2AgTl, Sm2HgPb, Pm2HgSi